Crystal structures (computed, ±0.05 eV per atom)

### Co2H31N9S2O11
Space group P1 (No. 1), 55 atoms in the conventional cell
Cell: a = 6.929 Å, b = 8.528 Å, c = 9.019 Å, α = 98.71 °, β = 111.47 °, γ = 107.20 °
Co ×1 at 0.1361 0.6144 0.6708
Co ×1 at 0.8718 0.3820 0.3320
H ×1 at 0.9717 0.8017 0.7947
H ×1 at 0.0237 0.1952 0.1985
H ×1 at 0.2453 0.9256 0.6853
H ×1 at 0.7471 0.0690 0.3073
H ×1 at 0.7191 0.8669 0.5748
H ×1 at 0.2754 0.1297 0.4205
H ×1 at 0.9733 0.3547 0.7524
H ×1 at 0.0304 0.6502 0.2560
H ×1 at 0.2031 0.3529 0.7382
H ×1 at 0.8000 0.6415 0.2778
H ×1 at 0.9291 0.6256 0.8497
H ×1 at 0.0697 0.3758 0.1500
H ×1 at 0.4904 0.7872 0.9328
H ×1 at 0.5059 0.2183 0.0670
H ×1 at 0.1784 0.7833 0.9478
H ×1 at 0.8172 0.2210 0.0515
H ×1 at 0.2201 0.4821 0.9028
H ×1 at 0.7834 0.5228 0.1073
H ×1 at 0.5207 0.6267 0.8301
H ×1 at 0.4873 0.3790 0.1800
H ×1 at 0.5476 0.8004 0.7706
H ×1 at 0.4515 0.1993 0.2283
H ×1 at 0.7404 0.0248 0.6970
H ×1 at 0.2507 0.9744 0.2943
H ×1 at 0.0004 0.8141 0.5240
H ×1 at 0.9880 0.1650 0.4733
H ×1 at 0.2358 0.8232 0.5136
H ×1 at 0.7568 0.1699 0.4793
H ×1 at 0.2617 0.4188 0.5268
H ×1 at 0.2744 0.5824 0.4513
H ×1 at 0.7466 0.4170 0.5503
S ×1 at 0.4578 0.7516 0.2441
S ×1 at 0.5434 0.2559 0.7530
N ×1 at 0.1325 0.4305 0.7764
N ×1 at 0.8737 0.5704 0.2337
N ×1 at 0.1559 0.8150 0.5889
N ×1 at 0.8411 0.1765 0.4071
N ×1 at 0.0454 0.7188 0.8339
N ×1 at 0.9531 0.2815 0.1648
N ×1 at 0.4576 0.7204 0.8164
N ×1 at 0.5442 0.2814 0.1859
N ×1 at 0.1821 0.4995 0.4928
O ×1 at 0.6845 0.7862 0.3706
O ×1 at 0.3163 0.2244 0.6265
O ×1 at 0.4735 0.8644 0.1363
O ×1 at 0.5260 0.1385 0.8556
O ×1 at 0.3243 0.7916 0.3299
O ×1 at 0.6757 0.2212 0.6641
O ×1 at 0.3473 0.5696 0.1441
O ×1 at 0.6523 0.4360 0.8573
O ×1 at 0.7629 0.9174 0.6926
O ×1 at 0.2272 0.0818 0.3019
O ×1 at 0.8264 0.4991 0.5091
Volume 453.1 Å³ per formula unit, formation energy -42.33 eV per formula unit

---

### ZnCr4O9
Space group P4/n (No. 85), 28 atoms in the conventional cell, origin choice 2
Cell: a = 8.215 Å, c = 4.602 Å
Zn ×2 at 0.2500 0.2500 0.1178
Cr ×8 at 0.3427 0.5368 0.6256
O ×2 at 0.2500 0.7500 0.5000
O ×8 at 0.9832 0.6796 0.0308
O ×8 at 0.3548 0.0422 0.4686
Volume 155.3 Å³ per formula unit, formation energy -24.50 eV per formula unit
Same arrangement of atoms: ZnTi4O9

---

### AgAu3
Space group I4/mmm (No. 139), 8 atoms in the conventional cell
Cell: a = 4.046 Å, c = 8.142 Å
Ag ×2 at 0.5000 0.5000 0.5000
Au ×4 at 0.0000 0.5000 0.2500
Au ×2 at 0.0000 0.0000 0.5000
Volume 66.6 Å³ per formula unit, formation energy -0.17 eV per formula unit
Same arrangement of atoms: SrEu3, Tb3Sc, KSm3, Ni3Zn

---

### KMg14Mo
Space group P4/mmm (No. 123), 16 atoms in the conventional cell
Cell: a = 6.530 Å, c = 8.548 Å
K ×1 at 0.0000 0.0000 0.5000
Mg ×1 at 0.0000 0.0000 0.0000
Mg ×1 at 0.5000 0.5000 0.0000
Mg ×2 at 0.5000 0.0000 0.5000
Mg ×2 at 0.5000 0.0000 0.0000
Mg ×8 at 0.2709 0.7291 0.7478
Mo ×1 at 0.5000 0.5000 0.5000
Volume 364.5 Å³ per formula unit, formation energy 2.98 eV per formula unit